# Relaxed crystal structures (calculated, ±1.2 kcal/mol per atom)

Mg2LaCu9
Space group P6_3/mmc (No. 194), 24 atoms in the conventional cell
Cell: a = 5.063 Å, c = 16.172 Å
La ×2 at 0.6667 0.3333 0.2500; neighbours 18 Cu at 2.92–3.28 Å, 2 Mg at 3.55 Å, 6 La at 5.06 Å
Mg ×4 at 0.6667 0.3333 0.0307; neighbours 12 Cu at 2.86–2.96 Å, 3 Mg at 3.09 Å, 1 La at 3.55 Å
Cu ×2 at 0.0000 0.0000 0.5000; neighbours 6 Cu at 2.45 Å, 6 Mg at 2.96 Å
Cu ×2 at 0.0000 0.0000 0.7500; neighbours 9 Cu at 2.55–2.92 Å, 3 La at 2.92 Å
Cu ×2 at 0.6667 0.3333 0.7500; neighbours 9 Cu at 2.53–2.92 Å, 3 La at 2.92 Å
Cu ×12 at 0.3362 0.1681 0.6214; neighbours 7 Cu at 2.45–2.55 Å, 3 Mg at 2.86–2.93 Å, 2 La at 3.28 Å
Volume 179.5 Å³ per formula unit, formation energy -38 kcal/mol

MgCu4La4O10
Space group P-1 (No. 2), 19 atoms in the conventional cell
Cell: a = 3.836 Å, b = 6.149 Å, c = 12.560 Å, α = 94.55 °, β = 98.35 °, γ = 108.15 °
La ×2 at 0.9416 0.7253 0.1666; neighbours 7 O at 2.30–2.78 Å
La ×2 at 0.7651 0.2260 0.3214; neighbours 7 O at 2.38–3.35 Å
Mg ×1 at 0.5000 0.0000 0.0000; neighbours 6 O at 1.92–2.12 Å
Cu ×2 at 0.0868 0.7550 0.4277; neighbours 2 O at 1.82–1.84 Å
Cu ×2 at 0.1913 0.2877 0.1004; neighbours 4 O at 1.90–2.01 Å
O ×1 at 0.0000 0.5000 0.5000; neighbours 2 Cu at 1.84 Å, 2 La at 2.56 Å
O ×1 at 0.0000 0.0000 0.0000; neighbours 2 Mg at 1.92 Å, 2 Cu at 1.96 Å, 2 La at 2.78 Å
O ×2 at 0.3423 0.4546 0.2423; neighbours 1 Cu at 1.90 Å, 4 La at 2.60–2.73 Å
O ×2 at 0.5496 0.9427 0.1653; neighbours 1 Mg at 2.12 Å, 3 La at 2.30–2.38 Å
O ×2 at 0.1603 0.9919 0.3465; neighbours 1 Cu at 1.82 Å, 3 La at 2.40–2.55 Å
O ×2 at 0.2967 0.6555 0.9351; neighbours 2 Cu at 2.00 Å, 1 Mg at 2.07 Å, 2 La at 2.41–3.35 Å
Volume 276.1 Å³ per formula unit, formation energy -1060 kcal/mol

MgCuLa2O4
Space group Pmm2 (No. 25), 8 atoms in the conventional cell
Cell: a = 3.980 Å, b = 4.033 Å, c = 6.751 Å
La ×1 at 0.0000 0.5000 0.2168; neighbours 8 O at 2.54–2.76 Å
La ×1 at 0.0000 0.5000 0.7314; neighbours 8 O at 2.43–2.65 Å
Mg ×1 at 0.5000 0.0000 0.4599; neighbours 4 O at 2.00–2.02 Å
Cu ×1 at 0.5000 0.0000 0.0264; neighbours 4 O at 2.01–2.10 Å
O ×1 at 0.0000 0.0000 0.9869; neighbours 2 Cu at 2.01 Å, 4 La at 2.54–2.65 Å
O ×1 at 0.5000 0.5000 0.9393; neighbours 2 Cu at 2.10 Å, 4 La at 2.43–2.73 Å
O ×1 at 0.5000 0.5000 0.4775; neighbours 2 Mg at 2.02 Å, 4 La at 2.63–2.66 Å
O ×1 at 0.0000 0.0000 0.4951; neighbours 2 Mg at 2.00 Å, 4 La at 2.57–2.76 Å
Volume 108.4 Å³ per formula unit, formation energy -485 kcal/mol

MgCuLa2O4
Space group Pmm2 (No. 25), 8 atoms in the conventional cell
Cell: a = 3.524 Å, b = 4.074 Å, c = 7.786 Å
La ×1 at 0.5000 0.0000 0.1984; neighbours 8 O at 2.69–2.72 Å
La ×1 at 0.5000 0.0000 0.7088; neighbours 6 O at 2.32–2.59 Å
Mg ×1 at 0.0000 0.5000 0.4602; neighbours 5 O at 1.93–2.04 Å
Cu ×1 at 0.0000 0.5000 0.9510; neighbours 3 O at 2.03 Å
O ×1 at 0.0000 0.5000 0.2123; neighbours 1 Mg at 1.93 Å, 1 Cu at 2.03 Å, 4 La at 2.70 Å
O ×1 at 0.0000 0.0000 0.9375; neighbours 2 Cu at 2.04 Å, 4 La at 2.50–2.69 Å
O ×1 at 0.5000 0.5000 0.5675; neighbours 2 Mg at 1.95 Å, 2 La at 2.32 Å
O ×1 at 0.0000 0.0000 0.4642; neighbours 2 Mg at 2.04 Å, 4 La at 2.59–2.72 Å
Volume 111.8 Å³ per formula unit, formation energy -496 kcal/mol